## Relaxed crystal structures (calculated, from a machine-learned potential, ±0.05 eV/atom)

### Mg2Si3
Space group P-1 (No. 2), 20 atoms in the conventional cell
Cell: a = 3.867 Å, b = 5.903 Å, c = 16.895 Å, α = 92.79 °, β = 96.11 °, γ = 98.87 °
Mg ×2 at 0.3022 0.7683 0.5306; neighbours 5 Si at 2.69–2.93 Å, 3 Mg at 3.08–3.38 Å
Mg ×2 at 0.9392 0.7176 0.9653; neighbours 8 Si at 2.72–3.08 Å, 3 Mg at 2.96–3.43 Å
Mg ×2 at 0.8745 0.5497 0.6594; neighbours 5 Si at 2.68–2.82 Å, 3 Mg at 3.08–3.38 Å
Mg ×2 at 0.9467 0.9339 0.8082; neighbours 7 Si at 2.72–3.05 Å, 2 Mg at 3.00–3.26 Å
Si ×2 at 0.4888 0.1493 0.7113; neighbours 4 Si at 2.37–2.51 Å, 3 Mg at 2.78–2.97 Å
Si ×2 at 0.7876 0.4503 0.8110; neighbours 3 Si at 2.42–2.45 Å, 3 Mg at 2.70–2.94 Å
Si ×2 at 0.9034 0.9994 0.6386; neighbours 3 Si at 2.37–2.47 Å, 4 Mg at 2.68–2.93 Å
Si ×2 at 0.3120 0.3887 0.8936; neighbours 3 Si at 2.42 Å, 4 Mg at 2.73–3.05 Å
Si ×2 at 0.5122 0.9754 0.0725; neighbours 2 Si at 2.43–2.47 Å, 6 Mg at 2.72–3.08 Å
Si ×2 at 0.7260 0.6996 0.4180; neighbours 2 Si at 2.41–2.51 Å, 5 Mg at 2.68–2.93 Å
Volume 94.5 Å³ per formula unit, formation energy 0.154 eV/atom

---

### MgSi2
Space group Cm (No. 8), 24 atoms in the conventional cell
Cell: a = 10.379 Å, b = 3.700 Å, c = 12.250 Å, β = 110.91 °
Mg ×2 at 0.7271 0.5000 0.1278; neighbours 8 Si at 2.83–3.15 Å, 3 Mg at 3.25–3.35 Å
Mg ×2 at 0.9819 0.0000 0.8722; neighbours 8 Si at 2.82–3.13 Å, 3 Mg at 3.18–3.25 Å
Mg ×2 at 0.7659 0.5000 0.6833; neighbours 9 Si at 2.73–3.14 Å, 2 Mg at 3.18 Å
Mg ×2 at 0.8857 0.0000 0.3660; neighbours 6 Si at 2.69–2.98 Å, 2 Mg at 3.35 Å
Si ×2 at 0.1487 0.5000 0.8092; neighbours 3 Si at 2.35–2.51 Å, 4 Mg at 2.82–2.94 Å
Si ×2 at 0.4508 0.5000 0.1719; neighbours 3 Si at 2.38–2.40 Å, 4 Mg at 2.69–3.10 Å
Si ×2 at 0.6680 0.0000 0.4613; neighbours 4 Si at 2.37–2.41 Å, 3 Mg at 2.89–3.14 Å
Si ×2 at 0.9014 0.0000 0.6005; neighbours 3 Si at 2.37–2.41 Å, 4 Mg at 2.73–3.13 Å
Si ×2 at 0.4964 0.0000 0.0661; neighbours 3 Si at 2.40 Å, 5 Mg at 2.90–3.15 Å
Si ×2 at 0.2725 0.0000 0.9131; neighbours 3 Si at 2.35–2.41 Å, 5 Mg at 2.79–3.03 Å
Si ×2 at 0.0392 0.5000 0.5908; neighbours 4 Si at 2.37–2.51 Å, 2 Mg at 2.89 Å
Si ×2 at 0.6595 0.5000 0.3376; neighbours 3 Si at 2.37 Å, 4 Mg at 2.90–2.98 Å
Volume 54.9 Å³ per formula unit, formation energy 0.113 eV/atom

---

### Mg4Si3
Space group P1 (No. 1), 14 atoms in the conventional cell
Cell: a = 6.284 Å, b = 7.079 Å, c = 7.592 Å, α = 115.67 °, β = 104.63 °, γ = 98.20 °
Mg ×1 at 0.7903 0.8506 0.4608; neighbours 5 Si at 2.66–3.09 Å, 4 Mg at 3.16–3.46 Å
Mg ×1 at 0.9189 0.2988 0.1506; neighbours 4 Si at 2.60–2.86 Å, 6 Mg at 3.13–3.50 Å
Mg ×1 at 0.0317 0.3712 0.7834; neighbours 4 Si at 2.65–2.85 Å, 6 Mg at 3.11–3.30 Å
Mg ×1 at 0.5714 0.3711 0.4557; neighbours 4 Si at 2.75–2.86 Å, 7 Mg at 3.24–3.50 Å
Mg ×1 at 0.2608 0.7335 0.5378; neighbours 5 Si at 2.61–2.93 Å, 5 Mg at 2.95–3.38 Å
Mg ×1 at 0.2321 0.8561 0.1760; neighbours 4 Si at 2.68–2.84 Å, 5 Mg at 3.02–3.47 Å
Mg ×1 at 0.5641 0.5438 0.9485; neighbours 5 Si at 2.72–2.94 Å, 6 Mg at 3.11–3.47 Å
Mg ×1 at 0.3342 0.1022 0.9518; neighbours 6 Si at 2.62–3.06 Å, 7 Mg at 2.95–3.50 Å
Si ×1 at 0.6809 0.0017 0.1950; neighbours 1 Si at 2.40 Å, 6 Mg at 2.60–2.87 Å
Si ×1 at 0.6332 0.1408 0.7416; neighbours 2 Si at 2.41–2.44 Å, 6 Mg at 2.65–2.93 Å
Si ×1 at 0.6649 0.8577 0.8400; neighbours 3 Si at 2.39–2.44 Å, 4 Mg at 2.68–2.95 Å
Si ×1 at 0.3310 0.5013 0.1931; neighbours 8 Mg at 2.61–3.04 Å
Si ×1 at 0.2630 0.1475 0.5596; neighbours 1 Si at 2.41 Å, 7 Mg at 2.66–3.09 Å
Si ×1 at 0.9736 0.7237 0.7561; neighbours 1 Si at 2.39 Å, 6 Mg at 2.66–2.86 Å
Volume 141.0 Å³ per formula unit, formation energy 0.009 eV/atom

---

### MgSm2Si2
Space group P4/mbm (No. 127), 10 atoms in the conventional cell
Cell: a = 7.250 Å, c = 4.267 Å
Sm ×4 at 0.6786 0.1786 0.5000; neighbours 6 Si at 2.99–3.06 Å, 4 Mg at 3.41 Å, 7 Sm at 3.66–4.27 Å
Mg ×2 at 0.0000 0.0000 0.0000; neighbours 4 Si at 2.90 Å, 8 Sm at 3.41 Å
Si ×4 at 0.1169 0.6169 0.0000; neighbours 1 Si at 2.40 Å, 2 Mg at 2.90 Å, 6 Sm at 2.99–3.06 Å
Volume 112.1 Å³ per formula unit, formation energy -0.746 eV/atom

---

### Mg6SiSn2
Space group Immm (No. 71), 18 atoms in the conventional cell
Cell: a = 4.659 Å, b = 6.597 Å, c = 13.961 Å
Mg ×4 at 0.5000 0.7378 0.5000; neighbours 2 Si at 2.81 Å, 2 Sn at 2.89 Å, 6 Mg at 3.14–3.46 Å
Mg ×8 at 0.0000 0.2567 0.6603; neighbours 1 Si at 2.75 Å, 3 Sn at 2.88–2.91 Å, 6 Mg at 3.21–3.42 Å
Si ×2 at 0.5000 0.0000 0.0000; neighbours 8 Mg at 2.75–2.81 Å
Sn ×4 at 0.5000 0.0000 0.6662; neighbours 8 Mg at 2.88–2.91 Å
Volume 214.6 Å³ per formula unit, formation energy -0.237 eV/atom

---

### Mg14SiSn
Space group P-6m2 (No. 187), 16 atoms in the conventional cell
Cell: a = 6.271 Å, c = 10.224 Å
Mg ×3 at 0.0003 0.5001 0.0000; neighbours 10 Mg at 3.13–3.20 Å, 2 Sn at 3.14 Å
Mg ×3 at 0.9959 0.4980 0.5000; neighbours 10 Mg at 3.08–3.17 Å, 2 Si at 3.14 Å
Mg ×6 at 0.1656 0.8344 0.2575; neighbours 1 Si at 3.06 Å, 10 Mg at 3.08–3.20 Å, 1 Sn at 3.19 Å
Mg ×2 at 0.6667 0.3333 0.2497; neighbours 12 Mg at 3.12 Å
Si ×1 at 0.0000 0.0000 0.5000; neighbours 12 Mg at 3.06–3.14 Å
Sn ×1 at 0.0000 0.0000 0.0000; neighbours 12 Mg at 3.14–3.19 Å
Volume 348.2 Å³ per formula unit, formation energy -0.001 eV/atom

---

### Mg6SiSn
Space group Amm2 (No. 38), 16 atoms in the conventional cell
Cell: a = 5.060 Å, b = 5.998 Å, c = 11.354 Å
Mg ×4 at 0.0000 0.7412 0.0972; neighbours 8 Mg at 2.89–3.34 Å, 2 Si at 2.93 Å, 2 Sn at 3.17–3.25 Å
Mg ×2 at 0.0000 0.0000 0.3324; neighbours 2 Sn at 3.01 Å, 10 Mg at 3.08–3.34 Å
Mg ×4 at 0.5000 0.2504 0.4135; neighbours 1 Si at 2.81 Å, 8 Mg at 2.99–3.28 Å, 2 Sn at 3.02 Å
Mg ×2 at 0.5000 0.0000 0.1701; neighbours 2 Si at 3.05 Å, 10 Mg at 3.08–3.28 Å
Si ×2 at 0.5000 0.5000 0.1222; neighbours 8 Mg at 2.81–3.05 Å
Sn ×2 at 0.0000 0.5000 0.3534; neighbours 10 Mg at 3.01–3.25 Å
Volume 172.3 Å³ per formula unit, formation energy 0.010 eV/atom

---

### Mg4SiSn
Space group R-3m (No. 166), 18 atoms in the conventional cell
Cell: a = 4.613 Å, c = 22.573 Å
Mg ×6 at 0.3333 0.6667 0.2882; neighbours 1 Si at 2.74 Å, 3 Sn at 2.85 Å, 6 Mg at 3.25–3.35 Å
Mg ×6 at 0.0000 0.0000 0.1280; neighbours 3 Si at 2.80 Å, 1 Sn at 2.89 Å, 6 Mg at 3.19–3.25 Å
Si ×3 at 0.3333 0.6667 0.1667; neighbours 8 Mg at 2.74–2.80 Å
Sn ×3 at 0.0000 0.0000 0.0000; neighbours 8 Mg at 2.85–2.89 Å
Volume 138.7 Å³ per formula unit, formation energy -0.218 eV/atom

* * *

## Relaxed crystal structures (±5 kJ/mol per atom)

### Mg7Si4
Space group P1 (No. 1), 22 atoms in the conventional cell
Cell: a = 4.222 Å, b = 6.242 Å, c = 16.988 Å, α = 98.37 °, β = 92.64 °, γ = 90.02 °
Mg ×1 at 0.4180 0.8558 0.8648; neighbours 2 Si at 2.87 Å, 9 Mg at 3.09–3.38 Å
Mg ×1 at 0.9018 0.1164 0.7772; neighbours 4 Si at 2.72–2.86 Å, 7 Mg at 3.08–3.30 Å
Mg ×1 at 0.3563 0.1163 0.5401; neighbours 3 Si at 2.76–2.78 Å, 7 Mg at 3.03–3.21 Å
Mg ×1 at 0.3875 0.3932 0.7022; neighbours 7 Si at 2.81–2.97 Å, 5 Mg at 3.03–3.32 Å
Mg ×1 at 0.4214 0.3722 0.8851; neighbours 2 Si at 2.81 Å, 9 Mg at 3.01–3.19 Å
Mg ×1 at 0.3091 0.5487 0.3403; neighbours 4 Si at 2.72–2.74 Å, 7 Mg at 3.04–3.31 Å
Mg ×1 at 0.3076 0.0312 0.2885; neighbours 6 Si at 2.84–3.09 Å, 4 Mg at 3.22–3.52 Å
Mg ×1 at 0.3548 0.6224 0.5375; neighbours 3 Si at 2.79–2.81 Å, 8 Mg at 3.08–3.32 Å
Mg ×1 at 0.9400 0.6509 0.9766; neighbours 2 Si at 2.79–2.81 Å, 10 Mg at 3.01–3.45 Å
Mg ×1 at 0.9390 0.1552 0.9730; neighbours 1 Si at 2.80 Å, 11 Mg at 3.01–3.51 Å
Mg ×1 at 0.4601 0.9388 0.0664; neighbours 4 Si at 2.72–2.75 Å, 7 Mg at 3.02–3.38 Å
Mg ×1 at 0.4602 0.4590 0.1106; neighbours 4 Si at 2.86–2.90 Å, 6 Mg at 3.19–3.51 Å
Mg ×1 at 0.8335 0.8429 0.4312; neighbours 1 Si at 2.76 Å, 8 Mg at 3.00–3.24 Å
Mg ×1 at 0.8319 0.3233 0.4310; neighbours 2 Si at 2.71–2.80 Å, 10 Mg at 3.00–3.52 Å
Si ×1 at 0.9693 0.1670 0.1386; neighbours 2 Si at 2.39–2.45 Å, 6 Mg at 2.72–3.09 Å
Si ×1 at 0.9088 0.5588 0.8095; neighbours 1 Si at 2.44 Å, 8 Mg at 2.74–2.88 Å
Si ×1 at 0.3838 0.9263 0.6768; neighbours 2 Si at 2.49 Å, 5 Mg at 2.76–2.88 Å
Si ×1 at 0.7993 0.7180 0.2682; neighbours 2 Si at 2.38–2.44 Å, 5 Mg at 2.72–2.88 Å
Si ×1 at 0.9704 0.7755 0.1413; neighbours 2 Si at 2.38–2.45 Å, 6 Mg at 2.72–3.06 Å
Si ×1 at 0.8853 0.7189 0.6864; neighbours 4 Si at 2.41–2.49 Å, 3 Mg at 2.72–2.97 Å
Si ×1 at 0.8659 0.3908 0.5925; neighbours 1 Si at 2.41 Å, 7 Mg at 2.71–2.82 Å
Si ×1 at 0.7962 0.3258 0.2660; neighbours 2 Si at 2.39–2.44 Å, 5 Mg at 2.73–2.88 Å
Volume 221.2 Å³ per formula unit, formation energy 65 kJ/mol

### MgSi2
Space group R-3m (No. 166), 18 atoms in the conventional cell
Cell: a = 3.704 Å, c = 28.674 Å
Mg ×6 at 0.0000 0.0000 0.0836; neighbours 7 Si at 2.84–2.89 Å
Si ×6 at 0.3333 0.6667 0.3161; neighbours 3 Si at 2.36 Å, 3 Mg at 2.86 Å
Si ×6 at 0.6667 0.3333 0.1490; neighbours 3 Si at 2.37 Å, 4 Mg at 2.84–2.89 Å
Volume 56.8 Å³ per formula unit, formation energy 17 kJ/mol

* * *

## Crystal structures of Mg3Si2O9 (±7 meV/atom)

A) C2/c, 167.7 Å³ per formula unit, energy above the lowest 202 meV/atom
   Mg: 6 O at 1.92–2.26 Å
   Si: 4 O at 1.61–1.64 Å
   O: 0 to 1 O at 1.58 Å, 0 to 3 Mg at 1.92–2.26 Å, 0 to 2 Si at 1.61–1.64 Å

B) Cc, 169.6 Å³ per formula unit, energy above the lowest 252 meV/atom
   Mg: 6 O at 1.98–2.10 Å
   Si: 4 O at 1.62–1.64 Å
   O: 0 to 2 Si at 1.62–1.64 Å, 0 to 3 Mg at 1.98–2.10 Å

C) P1, 167.5 Å³ per formula unit, energy above the lowest 166 meV/atom
   Mg: 6 O at 1.92–2.52 Å
   Si: 4 O at 1.62–1.65 Å
   O: 0 to 2 Si at 1.62–1.65 Å, 0 to 3 Mg at 1.92–2.52 Å, 0 to 1 O at 1.57 Å

D) P1, 170.5 Å³ per formula unit, energy above the lowest 0 meV/atom
   Mg: 6 O at 1.93–2.30 Å
   Si: 4 O at 1.63 Å
   O: 0 to 2 Si at 1.63 Å, 0 to 3 Mg at 1.93–2.30 Å